## Relaxed crystal structures (computed, ±1.2 kcal/mol per atom)

### SmRh2
Space group Fd-3m (No. 227), 24 atoms in the conventional cell, origin choice 2
Cell: a = 7.511 Å
Sm ×8 at 0.3750 0.3750 0.8750; neighbours 12 Rh at 3.11 Å, 4 Sm at 3.25 Å
Rh ×16 at 0.5000 0.0000 0.0000; neighbours 6 Rh at 2.66 Å, 6 Sm at 3.11 Å
Volume 53.0 Å³ per formula unit, formation energy -48 kcal/mol

### Sm5Rh4
Space group Pnma (No. 62), 36 atoms in the conventional cell
Cell: a = 7.358 Å, b = 14.499 Å, c = 7.533 Å
Sm ×8 at 0.1643 0.1219 0.1676; neighbours 6 Rh at 2.79–3.02 Å, 10 Sm at 3.39–4.05 Å
Sm ×8 at 0.0058 0.0928 0.6790; neighbours 7 Rh at 2.92–3.25 Å, 11 Sm at 3.50–4.56 Å
Sm ×4 at 0.3247 0.2500 0.5120; neighbours 6 Rh at 2.74–3.24 Å, 8 Sm at 3.39–3.52 Å
Rh ×8 at 0.1804 0.9611 0.9661; neighbours 8 Sm at 2.79–3.25 Å, 1 Rh at 2.93 Å
Rh ×4 at 0.9619 0.2500 0.3966; neighbours 1 Rh at 2.73 Å, 8 Sm at 2.81–3.24 Å
Rh ×4 at 0.1950 0.2500 0.8524; neighbours 1 Rh at 2.73 Å, 8 Sm at 2.74–3.24 Å
Volume 200.9 Å³ per formula unit, formation energy -144 kcal/mol

### Sm3Rh
Space group Pnma (No. 62), 16 atoms in the conventional cell
Cell: a = 7.202 Å, b = 9.575 Å, c = 6.325 Å
Sm ×8 at 0.1783 0.0630 0.8339; neighbours 3 Rh at 2.86–3.35 Å, 11 Sm at 3.53–3.92 Å
Sm ×4 at 0.0354 0.2500 0.3609; neighbours 3 Rh at 2.80–3.82 Å, 12 Sm at 3.59–3.92 Å
Rh ×4 at 0.3824 0.2500 0.5601; neighbours 9 Sm at 2.80–3.82 Å
Volume 109.1 Å³ per formula unit, formation energy -41 kcal/mol

### Sm7Rh3
Space group P6_3mc (No. 186), 20 atoms in the conventional cell
Cell: a = 9.861 Å, c = 6.176 Å
Sm ×2 at 0.6667 0.3333 0.4587; neighbours 3 Rh at 2.83 Å, 12 Sm at 3.54–3.82 Å
Sm ×6 at 0.2494 0.1247 0.2448; neighbours 4 Rh at 2.86–3.63 Å, 11 Sm at 3.61–3.80 Å
Sm ×6 at 0.0809 0.5404 0.4487; neighbours 4 Rh at 2.84–3.46 Å, 11 Sm at 3.38–3.82 Å
Rh ×6 at 0.6224 0.8112 0.1844; neighbours 9 Sm at 2.83–3.63 Å
Volume 260.1 Å³ per formula unit, formation energy -124 kcal/mol

### SmRh2Sn
Space group Fm-3m (No. 225), 16 atoms in the conventional cell
Cell: a = 6.623 Å
Sm ×4 at 0.0000 0.0000 0.0000; neighbours 8 Rh at 2.87 Å, 6 Sn at 3.31 Å, 12 Sm at 4.68 Å
Sn ×4 at 0.0000 0.0000 0.5000; neighbours 8 Rh at 2.87 Å, 6 Sm at 3.31 Å
Rh ×8 at 0.7500 0.2500 0.7500; neighbours 4 Sn at 2.87 Å, 4 Sm at 2.87 Å, 6 Rh at 3.31 Å
Volume 72.6 Å³ per formula unit, formation energy -71 kcal/mol

### SmRh2Sn4
Space group Pnma (No. 62), 28 atoms in the conventional cell
Cell: a = 18.259 Å, b = 4.424 Å, c = 7.093 Å
Sm ×4 at 0.3580 0.7500 0.9961; neighbours 11 Sn at 3.11–3.95 Å, 7 Rh at 3.43–3.88 Å, 2 Sm at 4.42 Å
Sn ×4 at 0.6822 0.7500 0.3024; neighbours 4 Rh at 2.71–2.77 Å, 5 Sn at 3.01–3.30 Å, 3 Sm at 3.15–3.51 Å
Sn ×4 at 0.6940 0.7500 0.7251; neighbours 3 Rh at 2.68 Å, 4 Sn at 3.01–3.21 Å, 3 Sm at 3.11–3.38 Å
Sn ×4 at 0.5328 0.7500 0.8672; neighbours 3 Rh at 2.67–2.73 Å, 4 Sn at 3.08–3.14 Å, 3 Sm at 3.13–3.32 Å
Sn ×4 at 0.4322 0.7500 0.5194; neighbours 4 Rh at 2.67–2.81 Å, 5 Sn at 3.08–3.33 Å, 2 Sm at 3.64–3.95 Å
Rh ×4 at 0.5350 0.7500 0.2515; neighbours 7 Sn at 2.67–2.81 Å, 3 Sm at 3.43–3.71 Å
Rh ×4 at 0.7867 0.7500 0.0186; neighbours 7 Sn at 2.67–2.77 Å, 4 Sm at 3.45–3.88 Å
Volume 143.2 Å³ per formula unit, formation energy -117 kcal/mol


## Relaxed crystal structures (±5 kJ/mol per atom)

SmTmRh2
Space group Fm-3m (No. 225), 16 atoms in the conventional cell
Cell: a = 6.791 Å
Sm ×4 at 0.5000 0.5000 0.5000; neighbours 8 Rh at 2.94 Å, 6 Tm at 3.40 Å, 12 Sm at 4.80 Å
Tm ×4 at 0.0000 0.0000 0.0000; neighbours 8 Rh at 2.94 Å, 6 Sm at 3.40 Å
Rh ×8 at 0.7500 0.7500 0.2500; neighbours 4 Tm at 2.94 Å, 4 Sm at 2.94 Å, 6 Rh at 3.40 Å
Volume 78.3 Å³ per formula unit, formation energy -317 kJ/mol
Same arrangement of atoms: TaVMn2, CeAg2Tl, BeHfRh2

YbSmRh2
Space group Fm-3m (No. 225), 16 atoms in the conventional cell
Cell: a = 6.782 Å
Yb ×4 at 0.0000 0.5000 0.0000; neighbours 8 Rh at 2.94 Å, 6 Sm at 3.39 Å
Sm ×4 at 0.5000 0.0000 0.5000; neighbours 8 Rh at 2.94 Å, 6 Yb at 3.39 Å, 12 Sm at 4.80 Å
Rh ×8 at 0.2500 0.7500 0.2500; neighbours 4 Sm at 2.94 Å, 4 Yb at 2.94 Å, 6 Rh at 3.39 Å
Volume 78.0 Å³ per formula unit, formation energy -257 kJ/mol
Same arrangement of atoms: PmCu2Ga, LiAcRh2, NdAg2Al, TbPt2Cd

RhSn4
Space group I4_1/acd (No. 142), 40 atoms in the conventional cell, origin choice 2
Cell: a = 6.258 Å, c = 22.829 Å
Sn ×32 at 0.3246 0.0748 0.1886; neighbours 2 Rh at 2.73 Å, 7 Sn at 2.96–3.27 Å
Rh ×8 at 0.5000 0.7500 0.1250; neighbours 8 Sn at 2.73 Å
Volume 111.8 Å³ per formula unit, formation energy -142 kJ/mol
Same arrangement of atoms: IrSn4

RhSn
Space group P2_13 (No. 198), 8 atoms in the conventional cell
Cell: a = 5.114 Å
Sn ×4 at 0.8405 0.8405 0.8405; neighbours 7 Rh at 2.68–2.82 Å, 6 Sn at 3.17 Å
Rh ×4 at 0.1447 0.1447 0.1447; neighbours 7 Sn at 2.68–2.82 Å, 6 Rh at 3.14 Å
Volume 33.4 Å³ per formula unit, formation energy -106 kJ/mol
Same arrangement of atoms: PtAl, PtGa, PdAl, HfSn

RhSn2
Space group I4/mcm (No. 140), 12 atoms in the conventional cell
Cell: a = 6.365 Å, c = 5.666 Å
Sn ×8 at 0.1617 0.6617 0.0000; neighbours 4 Rh at 2.78 Å, 7 Sn at 2.91–3.38 Å
Rh ×4 at 0.0000 0.0000 0.2500; neighbours 8 Sn at 2.78 Å, 2 Rh at 2.83 Å
Volume 57.4 Å³ per formula unit, formation energy -133 kJ/mol
Same arrangement of atoms: RuSn2, Mg2Pt

RhSn3
Space group Fm-3m (No. 225), 16 atoms in the conventional cell
Cell: a = 6.970 Å
Sn ×8 at 0.2500 0.2500 0.7500; neighbours 4 Rh at 3.02 Å, 4 Sn at 3.02 Å
Sn ×4 at 0.0000 0.0000 0.0000; neighbours 8 Sn at 3.02 Å, 6 Rh at 3.48 Å
Rh ×4 at 0.0000 0.5000 0.0000; neighbours 14 Sn at 3.02–3.48 Å
Volume 84.6 Å³ per formula unit, formation energy 51 kJ/mol
Same arrangement of atoms: Mo3I, Li3Nb, AgGa3, Mg3Y

Rh2Sn
Space group Pnma (No. 62), 12 atoms in the conventional cell
Cell: a = 5.501 Å, b = 4.219 Å, c = 7.973 Å
Sn ×4 at 0.8084 0.7500 0.1012; neighbours 10 Rh at 2.62–2.92 Å, 2 Sn at 3.39 Å
Rh ×4 at 0.1701 0.2500 0.5691; neighbours 5 Sn at 2.62–2.88 Å, 8 Rh at 2.83–3.12 Å
Rh ×4 at 0.4560 0.7500 0.7243; neighbours 5 Sn at 2.66–2.92 Å, 8 Rh at 2.78–3.12 Å
Volume 46.3 Å³ per formula unit, formation energy -125 kJ/mol

Sr3Rh4Sn13
Space group Pm-3n (No. 223), 40 atoms in the conventional cell
Cell: a = 9.753 Å
Sr ×6 at 0.5000 0.0000 0.2500; neighbours 12 Sn at 3.42–3.46 Å, 4 Rh at 3.45 Å
Sn ×2 at 0.0000 0.0000 0.0000; neighbours 12 Sn at 3.29 Å
Sn ×24 at 0.3002 0.8470 0.0000; neighbours 2 Rh at 2.66 Å, 4 Sn at 2.98–3.34 Å, 3 Sr at 3.42–3.46 Å
Rh ×8 at 0.2500 0.7500 0.2500; neighbours 6 Sn at 2.66 Å, 3 Sr at 3.45 Å
Volume 463.8 Å³ per formula unit, formation energy -1109 kJ/mol
Same arrangement of atoms: Sr3Rh4Pb13, Sr3Ir4Sn13, Ca3Rh4Sn13